Bond lengths by coordination number (computed)

bond   neighbours  average length, median (Å)  average length, middle 80% (Å)  crystals  example
Ni–Se  4           2.35                        2.30–2.39                       29        K2Ni3Se4
Pd–Se  4           2.45                        2.43–2.50                       35        Cs10PdP4Se16
Pt–Se  4           2.46                        2.44–2.48                       17        TlPt2Se3

| bond | neighbours | average length, median (Å) | average length, middle 80% (Å) | crystals | example |
| --- | --- | --- | --- | --- | --- |
| Ni–Te | 6 | 2.58 | 2.56–2.63 | 8 | NbNiTe5 |
| Pd–Te | 6 | 2.69 | 2.68–2.70 | 5 | NbPdTe5 |
| Pt–Te | 6 | 2.68 | 2.66–2.69 | 5 | PtTe2 |